## Crystal structure (calculated, ±0.7 kcal/mol per atom)

### TaTe2Cl6
Space group P-1 (No. 2), 18 atoms in the conventional cell
Cell: a = 6.355 Å, b = 7.498 Å, c = 10.964 Å, α = 100.30 °, β = 102.49 °, γ = 90.27 °
Ta ×2 at 0.2141 0.6721 0.8105; neighbours 6 Cl at 2.30–2.40 Å
Te ×2 at 0.7350 0.8426 0.4948; neighbours 2 Te at 2.68 Å
Te ×2 at 0.6214 0.0946 0.6724; neighbours 2 Te at 2.68 Å
Cl ×2 at 0.1316 0.7116 0.0078; neighbours 1 Ta at 2.30 Å
Cl ×2 at 0.0813 0.9641 0.7799; neighbours 1 Ta at 2.40 Å
Cl ×2 at 0.8638 0.5447 0.7183; neighbours 1 Ta at 2.36 Å
Cl ×2 at 0.7231 0.3627 0.3989; neighbours 1 Ta at 2.38 Å
Cl ×2 at 0.4467 0.1911 0.1058; neighbours 1 Ta at 2.31 Å
Cl ×2 at 0.6581 0.6183 0.1764; neighbours 1 Ta at 2.35 Å
Volume 250.6 Å³ per formula unit, formation energy -228 kcal/mol

## Crystal structures

TlTaCl6
Space group C2/c (No. 15), 32 atoms in the conventional cell
Cell: a = 11.705 Å, b = 6.092 Å, c = 11.753 Å, β = 101.15 °
Ta ×4 at 0.7500 0.2500 0.5000; neighbours 6 Cl at 2.35 Å
Tl ×4 at 0.0000 0.9237 0.7500; neighbours 10 Cl at 3.40–3.49 Å
Cl ×8 at 0.9223 0.4016 0.6069; neighbours 1 Ta at 2.35 Å, 1 Tl at 3.40 Å
Cl ×8 at 0.7110 0.0926 0.6707; neighbours 1 Ta at 2.35 Å, 2 Tl at 3.45–3.49 Å
Cl ×8 at 0.6455 0.4344 0.0320; neighbours 1 Ta at 2.35 Å, 2 Tl at 3.42–3.45 Å
Volume 205.6 Å³ per formula unit, formation energy −267 kcal/mol

TbCl3
Space group P6_3/m (No. 176), 8 atoms in the conventional cell
Cell: a = 7.304 Å, c = 4.057 Å
Tb ×2 at 0.6667 0.3333 0.7500; neighbours 9 Cl at 2.79–2.90 Å
Cl ×6 at 0.6986 0.0883 0.2500; neighbours 3 Tb at 2.79–2.90 Å
Volume 93.7 Å³ per formula unit, formation energy −242 kcal/mol

TbCl
Space group R-3m (No. 166), 12 atoms in the conventional cell
Cell: a = 3.725 Å, c = 27.742 Å
Tb ×6 at 0.3333 0.6667 0.4496; neighbours 3 Cl at 2.77 Å
Cl ×6 at 0.0000 0.0000 0.6131; neighbours 3 Tb at 2.77 Å
Volume 55.5 Å³ per formula unit, formation energy −78 kcal/mol

TcCl4
Space group Pbca (No. 61), 40 atoms in the conventional cell
Cell: a = 5.997 Å, b = 11.472 Å, c = 13.891 Å
Tc ×8 at 0.9037 0.1289 0.8217; neighbours 6 Cl at 2.23–2.48 Å
Cl ×8 at 0.7530 0.0091 0.9308; neighbours 1 Tc at 2.24 Å
Cl ×8 at 0.5770 0.2451 0.8084; neighbours 2 Tc at 2.38–2.48 Å
Cl ×8 at 0.2301 0.0124 0.8085; neighbours 2 Tc at 2.38–2.48 Å
Cl ×8 at 0.5543 0.2487 0.5694; neighbours 1 Tc at 2.23 Å
Volume 119.4 Å³ per formula unit, formation energy −93 kcal/mol

ZrTcCl
Space group P3m1 (No. 156), 3 atoms in the conventional cell
Cell: a = 3.230 Å, c = 6.373 Å
Zr ×1 at 0.3333 0.6667 0.4133; neighbours 3 Cl at 2.68 Å
Tc ×1 at 0.0000 0.0000 0.1210; neighbours 1 Cl at 2.58 Å
Cl ×1 at 0.0000 0.0000 0.7156; neighbours 1 Tc at 2.58 Å, 3 Zr at 2.68 Å
Volume 57.6 Å³ per formula unit, formation energy −32 kcal/mol

TeCl4
Space group C2/c (No. 15), 80 atoms in the conventional cell
Cell: a = 16.661 Å, b = 10.287 Å, c = 14.933 Å, β = 116.84 °
Te ×8 at 0.1429 0.0235 0.3204; neighbours 4 Cl at 2.32–2.88 Å
Te ×8 at 0.5014 0.2316 0.3916; neighbours 3 Cl at 2.31 Å
Cl ×8 at 1.0000 0.0134 0.1187; neighbours 1 Te at 2.88 Å
Cl ×8 at 0.8822 0.2624 0.4471; neighbours 1 Te at 2.31 Å
Cl ×8 at 0.3660 0.2502 0.6878; neighbours 1 Te at 2.33 Å
Cl ×8 at 0.2536 0.5098 0.2434; neighbours 1 Te at 2.32 Å
Cl ×8 at 0.9999 0.5066 0.3767; neighbours 1 Te at 2.32 Å
Cl ×8 at 0.2482 0.9799 0.9886; neighbours 1 Te at 2.33 Å
Cl ×8 at 0.1367 0.7427 0.3190
Cl ×8 at 0.3882 0.2400 0.4410; neighbours 1 Te at 2.32 Å
Volume 142.7 Å³ per formula unit, formation energy −78 kcal/mol